# Ba2GNbO6, G = Pr, Nd, Sm, Eu and Tb, space group Fm-3m (No. 225) (computed, from a machine-learned potential, ±3 kJ/mol per atom)

compound: Ba2PrNbO6, Ba2NdNbO6, Ba2SmNbO6, Ba2EuNbO6, Ba2TbNbO6
a (Å): 8.579, 8.554, 8.509, 8.492, 8.452
energy of formation (kJ/mol): -3217, -3232, -3255, -3174, -3295

---

# L2Hf7O16, L = Ca, Sr and Ba, space group R-3 (No. 148) (±0.03 eV per atom)

Ca2Hf7O16: a 6.314 Å; c 26.318 Å; L–O distance 2.46 Å; formation energy -95.39 eV per formula unit. Sr2Hf7O16: a 6.360 Å; c 26.617 Å; L–O distance 2.55 Å; formation energy -95.45 eV per formula unit. Ba2Hf7O16: a 6.420 Å; c 26.962 Å; L–O distance 2.66 Å; formation energy -94.48 eV per formula unit.